Relaxed crystal structure (calculated, ±1.2 kcal/mol per atom)

ScCoGe2
Space group Pbam (No. 55), 48 atoms in the conventional cell
Cell: a = 9.134 Å, b = 10.067 Å, c = 7.910 Å
Sc ×4 at 0.8354 0.8209 0.0000
Sc ×8 at 0.1734 0.4525 0.2386
Co ×4 at 0.5000 0.5000 0.7525
Co ×8 at 0.5900 0.7546 0.2531
Ge ×4 at 0.0445 0.6217 0.5000
Ge ×4 at 0.5407 0.8776 0.0000
Ge ×4 at 0.6276 0.5958 0.5000
Ge ×8 at 0.8412 0.8193 0.6558
Ge ×4 at 0.8735 0.1027 0.0000
Volume 60.6 Å³ per formula unit, formation energy -58 kcal/mol


Relaxed crystal structures

### Sm3Co4Ge13
Space group Pm-3n (No. 223), 40 atoms in the conventional cell
Cell: a = 8.753 Å
Sm ×6 at 0.0000 0.5000 0.7500; neighbours 12 Ge at 3.08 Å, 4 Co at 3.09 Å, 2 Sm at 4.38 Å
Co ×8 at 0.7500 0.2500 0.7500; neighbours 6 Ge at 2.39 Å, 3 Sm at 3.09 Å
Ge ×2 at 0.5000 0.5000 0.5000
Ge ×24 at 0.8025 0.3477 0.5000; neighbours 2 Co at 2.39 Å, 1 Ge at 2.67 Å, 3 Sm at 3.08 Å
Volume 335.3 Å³ per formula unit, formation energy -201 kcal/mol
Same arrangement of atoms: Tm3Os4Ge13, Tm3Ru4Ge13, Ho3Rh4Ge13, Tb3Os4Ge13

### SmCo2Ge2
Space group I4/mmm (No. 139), 10 atoms in the conventional cell
Cell: a = 3.977 Å, c = 10.151 Å
Sm ×2 at 0.0000 0.0000 0.0000; neighbours 10 Ge at 3.10–3.77 Å, 8 Co at 3.22 Å, 4 Sm at 3.98 Å
Co ×4 at 0.5000 0.0000 0.7500; neighbours 4 Ge at 2.34 Å, 4 Co at 2.81 Å, 4 Sm at 3.22 Å
Ge ×4 at 0.0000 0.0000 0.6282; neighbours 4 Co at 2.34 Å, 1 Ge at 2.60 Å, 5 Sm at 3.10–3.77 Å
Volume 80.3 Å³ per formula unit, formation energy -80 kcal/mol
Same arrangement of atoms: HoCo2Si2, EuNi2Sb2, HoRh2Si2, DyFe2Si2

### Sm3Co2Ge4
Space group C2/m (No. 12), 18 atoms in the conventional cell
Cell: a = 10.816 Å, b = 4.156 Å, c = 8.073 Å, β = 107.56 °
Sm ×4 at 0.3805 0.0000 0.3083; neighbours 4 Co at 2.94–3.28 Å, 8 Ge at 2.99–3.31 Å, 6 Sm at 3.38–4.16 Å
Sm ×2 at 0.5000 0.5000 0.0000; neighbours 8 Ge at 3.02–3.37 Å, 4 Co at 3.73 Å, 8 Sm at 3.76–4.16 Å
Co ×4 at 0.1946 0.5000 0.3701; neighbours 4 Ge at 2.35–2.42 Å, 2 Co at 2.94 Å, 6 Sm at 2.94–3.73 Å
Ge ×4 at 0.2879 0.0000 0.9203; neighbours 1 Co at 2.41 Å, 2 Ge at 2.70 Å, 6 Sm at 2.99–3.37 Å
Ge ×4 at 0.3985 0.5000 0.6007; neighbours 3 Co at 2.35–2.42 Å, 6 Sm at 3.08–3.31 Å
Volume 173.0 Å³ per formula unit, formation energy -166 kcal/mol

### SmCoGe
Space group Pnma (No. 62), 12 atoms in the conventional cell
Cell: a = 7.118 Å, b = 4.287 Å, c = 7.031 Å
Sm ×4 at 0.9838 0.2500 0.1882; neighbours 6 Co at 2.89–3.51 Å, 6 Ge at 3.00–3.21 Å, 8 Sm at 3.41–4.89 Å
Co ×4 at 0.3563 0.7500 0.0672; neighbours 4 Ge at 2.44–2.56 Å, 6 Sm at 2.89–3.51 Å, 2 Co at 3.11 Å
Ge ×4 at 0.6975 0.7500 0.1058; neighbours 4 Co at 2.44–2.56 Å, 6 Sm at 3.00–3.21 Å
Volume 53.6 Å³ per formula unit, formation energy -49 kcal/mol

### Ta2Co3Ge
Space group P6_3/mmc (No. 194), 12 atoms in the conventional cell
Cell: a = 4.867 Å, c = 7.640 Å
Ta ×4 at 0.6667 0.3333 0.4394; neighbours 9 Co at 2.74–2.83 Å, 3 Ge at 2.85 Å, 4 Ta at 2.89–2.96 Å
Co ×6 at 0.1711 0.3422 0.2500; neighbours 4 Co at 2.37–2.50 Å, 2 Ge at 2.39 Å, 6 Ta at 2.74–2.83 Å
Ge ×2 at 0.0000 0.0000 0.5000; neighbours 6 Co at 2.39 Å, 6 Ta at 2.85 Å
Volume 78.4 Å³ per formula unit, formation energy -54 kcal/mol
Same arrangement of atoms: Ta2Cr3Si, Nb2Co3Ga, U2OsAl3, W2Co3P

### Ta6Co16Ge7
Space group Fm-3m (No. 225), 116 atoms in the conventional cell
Cell: a = 11.310 Å
Ta ×24 at 0.7998 0.0000 0.0000; neighbours 8 Co at 2.68–2.79 Å, 5 Ge at 2.88–3.39 Å, 4 Ta at 3.20 Å
Co ×32 at 0.8811 0.3811 0.8811; neighbours 4 Ge at 2.33–2.49 Å, 6 Co at 2.55–2.69 Å, 3 Ta at 2.79 Å
Co ×32 at 0.8345 0.1655 0.1655; neighbours 3 Ge at 2.31 Å, 6 Co at 2.55–2.70 Å, 3 Ta at 2.68 Å
Ge ×24 at 0.7500 0.7500 0.0000; neighbours 8 Co at 2.31–2.49 Å, 4 Ta at 2.88 Å
Ge ×4 at 0.5000 0.0000 0.0000; neighbours 8 Co at 2.33 Å, 6 Ta at 3.39 Å
Volume 361.6 Å³ per formula unit, formation energy -238 kcal/mol
Same arrangement of atoms: Hf6Fe16Si7, Nb6Ni16Si7, Zr6Cu16Al7, Nb6Co16Ge7

### TbCoGe
Space group Pnma (No. 62), 12 atoms in the conventional cell
Cell: a = 6.944 Å, b = 4.223 Å, c = 7.149 Å
Tb ×4 at 0.4890 0.7500 0.6945; neighbours 6 Co at 2.88–3.41 Å, 6 Ge at 2.96–3.21 Å, 6 Tb at 3.49–4.22 Å
Co ×4 at 0.3508 0.2500 0.9341; neighbours 4 Ge at 2.46–2.58 Å, 6 Tb at 2.88–3.41 Å, 2 Co at 3.10 Å
Ge ×4 at 0.7976 0.7500 0.3966; neighbours 4 Co at 2.46–2.58 Å, 6 Tb at 2.96–3.21 Å
Volume 52.4 Å³ per formula unit, formation energy -51 kcal/mol

### Tb2CoGe2
Space group C2/m (No. 12), 20 atoms in the conventional cell
Cell: a = 13.620 Å, b = 4.193 Å, c = 7.362 Å, β = 99.41 °
Tb ×4 at 0.3609 0.0000 0.4197; neighbours 7 Ge at 2.87–3.11 Å, 2 Co at 3.15 Å, 10 Tb at 3.78–4.67 Å
Tb ×4 at 0.3669 0.5000 0.9875; neighbours 5 Ge at 2.87–3.07 Å, 4 Co at 2.89–3.16 Å, 10 Tb at 3.60–4.67 Å
Co ×4 at 0.0274 0.5000 0.1684; neighbours 3 Ge at 2.44–2.64 Å, 1 Co at 2.47 Å, 6 Tb at 2.89–3.16 Å
Ge ×4 at 0.4872 0.5000 0.6693; neighbours 2 Co at 2.44 Å, 1 Ge at 2.57 Å, 6 Tb at 2.95–3.11 Å
Ge ×4 at 0.2236 0.5000 0.2481; neighbours 1 Co at 2.64 Å, 6 Tb at 2.87–2.95 Å
Volume 103.7 Å³ per formula unit, formation energy -79 kcal/mol